Relaxed crystal structure (computed, ±0.05 eV per atom)

### Sc2Ir5AlB2
Space group P4/mbm (No. 127), 20 atoms in the conventional cell
Cell: a = 9.322 Å, c = 3.017 Å
Sc ×4 at 0.6762 0.1762 0.0000
Al ×2 at 0.0000 0.0000 0.0000
B ×4 at 0.1242 0.6242 0.0000
Ir ×8 at 0.2152 0.0694 0.5000
Ir ×2 at 0.5000 0.0000 0.5000
Volume 131.1 Å³ per formula unit, formation energy -9.11 eV per formula unit
Same arrangement of atoms: Sc2FeRh5B2, Zr2FeRu5B2, Sc2MnRh5B2, Sc2MnIr5B2